## Polymorphs of Pr4C2Br5 (calculated, from a machine-learned potential, ±1.7 kcal/mol)

1) C2/m, 288.4 Å³ per formula unit, relative energy 0.0 kcal/mol
   Pr: 4 C at 2.64 Å, 4 Br at 3.05–3.12 Å
   Pr: 1 C at 2.24 Å, 5 Br at 2.94–3.17 Å
   C: 1 C at 1.41 Å, 5 Pr at 2.24–2.65 Å
   Br: 3 Pr at 2.94–3.05 Å
   Br: 4 Pr at 3.10 Å
   Br: 4 Pr at 3.01–3.17 Å

2) P-1, 304.7 Å³ per formula unit, relative energy 84.9 kcal/mol
   Pr: 5 Br at 2.95–3.08 Å
   Pr: 3 C at 2.41–2.50 Å, 5 Br at 3.04–3.22 Å
   C: 1 C at 1.30 Å, 3 Pr at 2.41–2.50 Å
   Br: 4 Pr at 2.95–3.22 Å
   Br: 4 Pr at 3.03–3.06 Å
   Br: 4 Pr at 3.08–3.18 Å

## Lowest-energy products of mixtures of solids, 0 K

PrBr3 + Os: no products of lower energy found

TlCl + Cs = Tl + CsCl
Formation energies (eV): TlCl -2.10; Cs 0.00; Tl 0.00; CsCl -4.60.
ΔE = 1×(0.00) + 1×(-4.60) − 1×(-2.10) − 1×(0.00) = -2.50 ± 0.06 eV

8 EuS + 24 P2S3 = 7 P4S5 + 3 P4S7 + 8 EuPS3
Formation energies (eV): EuS -4.9553; P2S3 -1.0534; P4S5 -1.7896; P4S7 -2.4782; EuPS3 -6.6527.
ΔE = 7×(-1.7896) + 3×(-2.4782) + 8×(-6.6527) − 8×(-4.9553) − 24×(-1.0534) ≈ -8.26 ± 0.9 eV

MnCl2 + Ru: no products of lower energy found

BaI2 + Sc: no products of lower energy found

AlN + CrN: no products of lower energy found

PbI2 + Ta: no products of lower energy found

WO3 + K2O = K2WO4
Formation energies (eV): WO3 -8.819; K2O -3.628; K2WO4 -16.314.
ΔE = 1×(-16.314) − 1×(-8.819) − 1×(-3.628) ≈ -3.87 ± 0.12 eV

SiSe2 + Bi: no products of lower energy found

Ac2O3 + Sn: no products of lower energy found

## Polymorphs of PrBrO (±0.5 kcal/mol)

a) R-3m, 68.8 Å³ per formula unit, relative energy 5.9 kcal/mol
   Pr: 4 O at 2.35–2.38 Å, 3 Br at 3.01 Å
   Br: 3 Pr at 3.01 Å
   O: 4 Pr at 2.35–2.38 Å

b) P4/nmm, 60.3 Å³ per formula unit, relative energy 0.0 kcal/mol
   Pr: 4 O at 2.34 Å, 6 Br at 3.22–3.84 Å
   Br: 6 Pr at 3.22–3.84 Å
   O: 4 Pr at 2.34 Å